Crystal structures (calculated, machine-learned potential, ±0.03 eV per atom)

SnO2
Space group P1 (No. 1), 102 atoms in the conventional cell
Cell: a = 9.495 Å, b = 11.254 Å, c = 12.184 Å, α = 87.49 °, β = 86.36 °, γ = 83.44 °
Sn: neighbours 4 to 7 O at 1.91–2.92 Å, 0 to 1 Sn at 2.74–2.77 Å
O: neighbours 2 to 5 Sn at 1.91–2.92 Å, 0 to 1 O at 1.44–1.47 Å
Volume 37.9 Å³ per formula unit, formation energy -4.54 eV per formula unit

---

SnO
Space group Pmn2_1 (No. 31), 4 atoms in the conventional cell
Cell: a = 3.305 Å, b = 5.741 Å, c = 3.934 Å
Sn ×2 at 0.0000 0.2296 0.5202; neighbours 3 O at 2.11 Å
O ×2 at 0.0000 0.8907 0.7298; neighbours 3 Sn at 2.11 Å
Volume 37.3 Å³ per formula unit, formation energy -2.74 eV per formula unit

---

Sn2O3
Space group Cmcm (No. 63), 40 atoms in the conventional cell
Cell: a = 3.223 Å, b = 9.744 Å, c = 20.813 Å
Sn ×8 at 0.5000 0.3618 0.0410; neighbours 6 O at 1.93–2.27 Å
Sn ×8 at 0.0000 0.4282 0.6684; neighbours 3 O at 1.98–2.21 Å
O ×4 at 0.5000 0.0000 0.5000; neighbours 4 Sn at 2.27 Å
O ×8 at 0.0000 0.0514 0.8756; neighbours 3 Sn at 1.93–2.21 Å
O ×8 at 0.5000 0.2664 0.9505; neighbours 3 Sn at 2.05–2.10 Å
O ×4 at 0.5000 0.0328 0.7500; neighbours 2 Sn at 1.98 Å
Volume 81.7 Å³ per formula unit, formation energy -7.19 eV per formula unit

---

SnO2
Space group Cmcm (No. 63), 24 atoms in the conventional cell
Cell: a = 3.143 Å, b = 9.782 Å, c = 10.244 Å
Sn ×8 at 0.0000 0.3629 0.5815; neighbours 6 O at 1.93–2.23 Å
O ×8 at 0.5000 0.2329 0.8980; neighbours 3 Sn at 2.03–2.10 Å
O ×4 at 0.0000 0.4514 0.7500; neighbours 2 Sn at 1.93 Å
O ×4 at 0.5000 0.5000 0.5000; neighbours 4 Sn at 2.23 Å
Volume 39.4 Å³ per formula unit, formation energy -4.86 eV per formula unit